## Lowest-energy products of mixtures of solids, 0 K (computed)

Sc2S3 + 2 Pr -> Sc + 2 PrS + ScS   -246 ± 20 kJ/mol
Er2O3 + Dy2O3: no products of lower energy found

---

## Reaction energies between solids at 0 K

Sc2S3 + La2Te3 ⟶ Sc2Te3 + La2S3   14 ± 7 kcal/mol
2 NaI + ZnCl2 ⟶ 2 NaCl + ZnI2   −10 ± 1.2 kcal/mol
AlI3 + GaBr3 ⟶ AlBr3 + GaI3   −11 ± 1.3 kcal/mol
3 Li2S + 2 YN ⟶ 2 Li3N + Y2S3   137 ± 10 kcal/mol
3 BeBr2 + 2 GaCl3 ⟶ 3 BeCl2 + 2 GaBr3   −34 ± 3 kcal/mol
Nd2O3 + 2 LuBr3 ⟶ 2 NdBr3 + Lu2O3   −62 ± 5 kcal/mol
3 MgBr2 + La2Se3 ⟶ 3 MgSe + 2 LaBr3   −1 ± 10 kcal/mol
3 NaF + ScI3 ⟶ 3 NaI + ScF3   −70 ± 1.7 kcal/mol

---

## Lowest-energy products of mixtures of solids, 0 K

Sc2S3 + TcS2: no products of lower energy found
TcBr4 + CrBr3: no products of lower energy found
3 EuCl3 + 2 Y = 3 EuCl2 + Y2Cl3   -738 ± 30 kJ/mol
TmBr3 + TlBr3: no products of lower energy found
Tm2O3 + Ba: no products of lower energy found
Au2O3 + 2 Tb = 2 Au + Tb2O3   -1829 ± 13 kJ/mol

---

## Coordination of Sc by S alone, 148 crystal sites

neighbours,share
6,95%
7,2%
8,2%
other,1%

---

## Polymorphs of Sc2S3 (±3 kJ/mol)

A) Pnma, 97.5 Å³ per formula unit, energy above the lowest 41.2 kJ/mol; a = 6.702 Å, b = 9.471 Å, c = 6.145 Å
   Sc (0.397, 0.750, 0.046): 6 S at 2.58–2.75 Å
   Sc (0.500, 0.000, 0.500): 6 S at 2.47–2.60 Å
   S (0.181, 0.583, 0.327): 4 Sc at 2.47–2.75 Å
   S (0.438, 0.250, 0.339): 4 Sc at 2.58–2.61 Å

B) C2/m, 103.9 Å³ per formula unit, energy above the lowest 1.5 kJ/mol; a = 6.352 Å, b = 10.988 Å, c = 6.320 Å, β = 109.6 °
   Sc (0.500, 0.167, 0.000): 6 S at 2.55–2.60 Å
   Sc (0.000, 0.000, 0.000): 6 S at 2.54–2.62 Å
   Sc (0.500, 0.000, 0.500): 6 S at 2.56–2.57 Å
   S (0.251, 0.163, 0.243): 4 Sc at 2.54–2.60 Å
   S (0.741, 0.000, 0.247): 4 Sc at 2.56–2.62 Å

C) Fddd, 104.4 Å³ per formula unit, energy above the lowest 0.0 kJ/mol; a = 7.357 Å, b = 10.339 Å, c = 21.951 Å; origin choice 2
   Sc (0.625, 0.625, 0.042): 6 S at 2.55–2.59 Å
   Sc (0.625, 0.125, 0.877): 6 S at 2.56–2.59 Å
   S (0.882, 0.125, 0.125): 4 Sc at 2.56–2.59 Å
   S (0.618, 0.871, 0.206): 4 Sc at 2.55–2.59 Å

---

## Lowest-energy products of mixtures of solids, 0 K

Sc2S3 + 6 Li = 2 Sc + 3 Li2S
Formation energies (kcal/mol): Sc2S3 −255.4; Li 0.0; Sc 0.0; Li2S −106.9.
ΔE = 2×(0.0) + 3×(−106.9) − 1×(−255.4) − 6×(0.0) ≈ −65 ± 9 kcal/mol

3 H2S + 2 Pu = 3 H2 + Pu2S3
Formation energies (kcal/mol): H2S −13.2; Pu 0.0; H2 0.0; Pu2S3 −250.6.
ΔE = 3×(0.0) + 1×(−250.6) − 3×(−13.2) − 2×(0.0) ≈ −211 ± 20 kcal/mol

3 SiBr4 + 4 Ce = 3 Si + 4 CeBr3
Formation energies (kcal/mol): SiBr4 −108; Ce 0; Si 0; CeBr3 −207.
ΔE = 3×(0) + 4×(−207) − 3×(−108) − 4×(0) = −504 ± 9 kcal/mol

YF3 + InF3: no products of lower energy found

3 PtS2 + 4 Dy = 3 Pt + 2 Dy2S3
Formation energies (kcal/mol): PtS2 −25.6; Dy 0.0; Pt 0.0; Dy2S3 −276.4.
ΔE = 3×(0.0) + 2×(−276.4) − 3×(−25.6) − 4×(0.0) ≈ −476 ± 10 kcal/mol

NdBr3 + Ag: no products of lower energy found

---

## Bond lengths by coordination number

| bond | neighbours | average length, median (Å) | average length, middle 80% (Å) | crystals | example |
| --- | --- | --- | --- | --- | --- |
| Sc(III)–S | 6 | 2.57 | 2.54–2.58 | 17 | LiScS2 |
| Cr(III)–S | 6 | 2.42 | 2.40–2.46 | 68 | Y3CrS6 |
| Fe(III)–S | 6 | 2.35 | 2.30–2.48 | 7 | LiFeS2 |
| Co(III)–S | 6 | 2.28 | 2.25–2.32 | 7 | LiCoS2 |

---

## Lowest-energy products of mixtures of solids, 0 K

Sc2S3 + Ir: no products of lower energy found
Hg2I2 + Zn ⟶ 2 Hg + ZnI2   -1.06 ± 0.1 eV
GeO2 + Au2O3: no products of lower energy found
IrO2 + Nb2O5: no products of lower energy found
6 Tl2Te + 9 Pt ⟶ 5 PtTl2 + 2 Pt2TlTe3   -2.10 ± 1 eV
HfI4 + 2 Eu ⟶ Hf + 2 EuI2   -6.42 ± 0.14 eV
3 HgS + 2 Nd ⟶ 3 Hg + Nd2S3   -10.60 ± 0.3 eV
Dy2O3 + 3 Al ⟶ DyAl2 + DyAlO3   -1.06 ± 0.16 eV